# Relaxed crystal structures (calculated, machine-learned potential, ±0.07 eV/atom)

### NaPtP2O9
Space group P-1 (No. 2), 52 atoms in the conventional cell
Cell: a = 7.453 Å, b = 7.790 Å, c = 11.844 Å, α = 79.34 °, β = 81.91 °, γ = 72.28 °
Na ×2; neighbours 6 O at 2.23–3.01 Å
Na ×2; neighbours 7 O at 2.27–3.01 Å
P ×2; neighbours 4 O at 1.49–1.58 Å
P ×2; neighbours 4 O at 1.47–1.60 Å
P ×2; neighbours 4 O at 1.46–1.70 Å
P ×2; neighbours 4 O at 1.46–1.65 Å
Pt ×2; neighbours 5 O at 1.97–2.07 Å, 1 Pt at 2.53 Å
Pt ×2; neighbours 5 O at 1.98–2.02 Å, 1 Pt at 2.53 Å
O ×2; neighbours 1 P at 1.58 Å, 1 Pt at 1.97 Å
O ×2; neighbours 1 P at 1.56 Å, 1 Pt at 1.98 Å, 1 Na at 2.69 Å
O ×2; neighbours 1 P at 1.56 Å, 1 Pt at 2.00 Å, 1 Na at 3.01 Å
O ×2; neighbours 1 P at 1.56 Å, 1 Pt at 1.98 Å
O ×2; neighbours 1 P at 1.55 Å, 1 Pt at 2.02 Å, 1 Na at 3.01 Å
O ×2; neighbours 1 P at 1.55 Å, 1 Pt at 2.00 Å, 1 Na at 2.61 Å
O ×2; neighbours 1 P at 1.56 Å, 1 Pt at 2.00 Å, 1 Na at 2.64 Å
O ×2; neighbours 1 P at 1.54 Å, 1 Pt at 1.98 Å
O ×2; neighbours 1 O at 1.36 Å, 1 Pt at 2.07 Å
O ×2; neighbours 1 Pt at 2.02 Å
O ×2; neighbours 1 P at 1.55 Å, 1 Na at 2.43 Å
O ×2; neighbours 1 P at 1.49 Å, 1 Na at 2.34 Å
O ×2; neighbours 1 P at 1.47 Å, 2 Na at 2.27–2.55 Å
O ×2; neighbours 1 O at 1.47 Å, 1 P at 1.60 Å
O ×2; neighbours 1 O at 1.36 Å, 1 P at 1.70 Å, 1 Na at 2.85 Å
O ×2; neighbours 1 P at 1.46 Å, 2 Na at 2.23–2.66 Å
O ×2; neighbours 1 P at 1.46 Å, 1 Na at 2.33 Å
O ×2; neighbours 1 O at 1.47 Å, 1 P at 1.65 Å
Volume 160.3 Å³ per formula unit, formation energy -1.413 eV/atom

### Na4ZnZrSiP2O12
Space group Cc (No. 9), 252 atoms in the conventional cell
Cell: a = 15.764 Å, b = 9.028 Å, c = 21.663 Å, β = 90.44 °
Na: neighbours 6 to 7 O at 2.27–3.03 Å
Zr: neighbours 6 O at 1.96–2.20 Å
Zn: neighbours 5 to 6 O at 1.94–2.34 Å
Si: neighbours 4 O at 1.59–1.66 Å
P: neighbours 4 O at 1.51–1.56 Å
O: neighbours 0 to 1 Si at 1.59–1.66 Å, 0 to 1 Zn at 1.94–2.34 Å, 1 to 3 Na at 2.27–3.03 Å, 0 to 1 P at 1.51–1.56 Å, 0 to 1 Zr at 1.96–2.20 Å
Volume 256.9 Å³ per formula unit, formation energy -2.717 eV/atom

### MgCe4
Space group C2/c (No. 15), 20 atoms in the conventional cell
Cell: a = 6.084 Å, b = 17.308 Å, c = 5.952 Å, β = 110.06 °
Ce ×4; neighbours 12 Ce at 3.34–4.87 Å, 4 Mg at 3.45 Å
Ce ×4; neighbours 15 Ce at 3.38–4.94 Å, 1 Mg at 3.40 Å
Ce ×4; neighbours 14 Ce at 3.34–5.04 Å, 2 Mg at 3.49 Å
Ce ×4; neighbours 3 Mg at 3.36–3.47 Å, 15 Ce at 3.38–4.93 Å
Mg ×4; neighbours 10 Ce at 3.36–3.49 Å, 2 Mg at 3.37 Å
Volume 147.2 Å³ per formula unit, formation energy -0.008 eV/atom

### CoNp2H8F10
Space group P1 (No. 1), 42 atoms in the conventional cell
Cell: a = 7.014 Å, b = 8.152 Å, c = 8.591 Å, α = 69.83 °, β = 88.84 °, γ = 83.40 °
Np ×1; neighbours 9 F at 2.10–2.40 Å
Np ×1; neighbours 9 F at 2.21–2.55 Å
Np ×1; neighbours 9 F at 2.23–2.36 Å
Np ×1; neighbours 9 F at 2.22–2.46 Å
Co ×1; neighbours 8 H at 1.87–2.09 Å, 2 F at 1.93 Å
Co ×1; neighbours 3 F at 1.94–2.07 Å, 4 H at 2.07–2.11 Å
H ×1
H ×1
H ×1; neighbours 1 Co at 1.90 Å
H ×1; neighbours 1 Co at 1.91 Å
H ×1
H ×1; neighbours 1 Co at 2.07 Å
H ×1; neighbours 1 Co at 1.87 Å
H ×1; neighbours 1 Co at 1.97 Å
H ×1; neighbours 1 Co at 2.09 Å
H ×1; neighbours 1 Co at 2.06 Å
H ×1; neighbours 1 Co at 2.11 Å
H ×1; neighbours 1 Co at 2.11 Å
H ×1; neighbours 1 Co at 2.08 Å
H ×1
H ×1; neighbours 1 Co at 2.08 Å
H ×1; neighbours 1 Co at 2.04 Å
F ×1; neighbours 2 Np at 2.30–2.32 Å
F ×1; neighbours 1 Co at 1.94 Å, 2 Np at 2.40–2.55 Å
F ×1; neighbours 2 Np at 2.30–2.34 Å
F ×1; neighbours 1 Co at 2.07 Å, 2 Np at 2.44–2.46 Å
F ×1; neighbours 2 Np at 2.29 Å
F ×1; neighbours 2 Np at 2.22–2.32 Å
F ×1; neighbours 2 Np at 2.21–2.38 Å
F ×1; neighbours 2 Np at 2.26–2.35 Å
F ×1; neighbours 2 Np at 2.32–2.34 Å
F ×1; neighbours 2 Np at 2.26–2.32 Å
F ×1; neighbours 2 Np at 2.23–2.40 Å
F ×1; neighbours 2 Np at 2.26–2.28 Å
F ×1; neighbours 1 Np at 2.10 Å
F ×1; neighbours 1 Co at 1.93 Å, 1 Np at 2.30 Å
F ×1; neighbours 1 Co at 1.94 Å, 1 Np at 2.32 Å
F ×1; neighbours 1 Co at 1.96 Å, 1 Np at 2.25 Å
F ×1; neighbours 2 Np at 2.26–2.29 Å
F ×1; neighbours 2 Np at 2.26–2.36 Å
F ×1; neighbours 2 Np at 2.30 Å
F ×1; neighbours 2 Np at 2.26–2.35 Å
Volume 228.9 Å³ per formula unit, formation energy -2.095 eV/atom

# Relaxed crystal structure (±0.7 kcal/mol per atom)

Na2Ba6Nb2P2O17
Space group P-3m1 (No. 164), 29 atoms in the conventional cell
Cell: a = 5.782 Å, c = 14.487 Å
Ba ×2 at 0.6667 0.3333 0.6569; neighbours 12 O at 2.82–3.24 Å
Ba ×2 at 0.6667 0.3333 0.1810; neighbours 10 O at 2.61–2.95 Å
Ba ×1 at 0.0000 0.0000 0.0000; neighbours 12 O at 2.80–3.34 Å
Ba ×1 at 0.0000 0.0000 0.5000; neighbours 12 O at 2.89–2.92 Å
Na ×2 at 0.0000 0.0000 0.7544; neighbours 6 O at 2.23–2.40 Å
Nb ×2 at 0.3333 0.6667 0.5880; neighbours 6 O at 1.89–2.10 Å
P ×2 at 0.3333 0.6667 0.1046; neighbours 4 O at 1.52–1.55 Å
O ×6 at 0.1761 0.3522 0.6607; neighbours 1 Nb at 1.89 Å, 1 Na at 2.23 Å, 4 Ba at 2.78–2.92 Å
O ×6 at 0.8114 0.1886 0.8571; neighbours 1 P at 1.55 Å, 1 Na at 2.40 Å, 4 Ba at 2.80–3.24 Å
O ×3 at 0.5000 0.0000 0.5000; neighbours 2 Nb at 2.10 Å, 4 Ba at 2.82–2.89 Å
O ×2 at 0.3333 0.6667 0.9994; neighbours 1 P at 1.52 Å, 4 Ba at 2.61–3.34 Å
Volume 419.4 Å³ per formula unit, formation energy -2092 kcal/mol